Crystal structures (computed, ±1.2 kcal/mol per atom)

K2NaEuCl6
Space group Fm-3m (No. 225), 40 atoms in the conventional cell
Cell: a = 10.576 Å
K ×8 at 0.2500 0.2500 0.2500; neighbours 12 Cl at 3.74 Å
Na ×4 at 0.0000 0.0000 0.0000; neighbours 6 Cl at 2.65 Å
Eu ×4 at 0.0000 0.5000 0.0000; neighbours 6 Cl at 2.64 Å
Cl ×24 at 0.7494 0.0000 0.0000; neighbours 1 Eu at 2.64 Å, 1 Na at 2.65 Å, 4 K at 3.74 Å
Volume 295.8 Å³ per formula unit, formation energy -522 kcal/mol
Same arrangement of atoms: K2NaAuCl6, Ba2GdSbO6, Sr2GdSbO6, K2CuEuCl6

Rb2NiP2
Space group Cmcm (No. 63), 20 atoms in the conventional cell
Cell: a = 6.573 Å, b = 13.965 Å, c = 5.698 Å
Rb ×4 at 0.0000 0.2134 0.2500; neighbours 2 Ni at 3.30 Å, 6 P at 3.43–3.45 Å, 9 Rb at 3.73–5.23 Å
Rb ×4 at 0.5000 0.0877 0.2500; neighbours 6 P at 3.40–3.60 Å, 7 Rb at 3.73–5.23 Å, 4 Ni at 3.79 Å
Ni ×4 at 0.5000 0.5000 0.0000; neighbours 4 P at 2.25 Å, 2 Ni at 2.85 Å, 6 Rb at 3.30–3.79 Å
P ×8 at 0.3342 0.4022 0.2500; neighbours 1 P at 2.18 Å, 2 Ni at 2.25 Å, 6 Rb at 3.40–3.60 Å
Volume 130.7 Å³ per formula unit, formation energy -60 kcal/mol

LiCoVO4
Space group C2 (No. 5), 28 atoms in the conventional cell
Cell: a = 7.913 Å, b = 8.044 Å, c = 5.691 Å, β = 133.51 °
Li ×2 at 0.5000 0.8763 0.0000; neighbours 4 O at 1.92–1.94 Å
Li ×2 at 0.0000 0.6215 0.5000; neighbours 4 O at 1.91 Å
V ×4 at 0.2486 0.7511 0.2687; neighbours 6 O at 1.82–2.03 Å, 1 V at 2.87 Å
Co ×4 at 0.5018 0.5005 0.7523; neighbours 6 O at 1.91–1.94 Å
O ×4 at 0.7236 0.4899 0.2147; neighbours 1 Li at 1.91 Å, 2 Co at 1.91 Å, 1 V at 1.93 Å
O ×4 at 0.9964 0.7599 0.2219; neighbours 2 V at 1.82–2.03 Å, 1 Li at 1.92 Å, 1 Co at 1.94 Å
O ×4 at 0.5029 0.7373 0.7286; neighbours 1 Co at 1.91 Å, 2 V at 1.91–1.96 Å, 1 Li at 1.92 Å
O ×4 at 0.7207 0.5113 0.7088; neighbours 2 Co at 1.91 Å, 1 V at 1.94 Å, 1 Li at 1.94 Å
Volume 65.7 Å³ per formula unit, formation energy -332 kcal/mol

Er3Ni13B2
Space group P6/mmm (No. 191), 18 atoms in the conventional cell
Cell: a = 4.901 Å, c = 10.856 Å
Er ×1 at 0.0000 0.0000 0.0000; neighbours 6 B at 2.83 Å, 12 Ni at 2.85 Å, 2 Er at 3.56 Å
Er ×2 at 0.0000 0.0000 0.6716; neighbours 18 Ni at 2.83–3.24 Å, 2 Er at 3.56–3.73 Å
Ni ×3 at 0.5000 0.0000 0.5000; neighbours 8 Ni at 2.42–2.45 Å, 4 Er at 3.08 Å
Ni ×4 at 0.3333 0.6667 0.6811; neighbours 9 Ni at 2.42–2.83 Å, 3 Er at 2.83 Å
Ni ×6 at 0.5000 0.0000 0.8662; neighbours 2 B at 2.03 Å, 7 Ni at 2.45–2.91 Å, 4 Er at 2.85–3.24 Å
B ×2 at 0.3333 0.6667 0.0000; neighbours 6 Ni at 2.03 Å, 3 Er at 2.83 Å
Volume 225.9 Å³ per formula unit, formation energy -175 kcal/mol
Same arrangement of atoms: Y3Ni13B2, Tb3Ni13B2, Y3Co13B2, Nd3Co13B2